## Crystal structures (computed, from a machine-learned potential, ±0.7 kcal/mol per atom)

### La6Sm2Cr3Fe5O24
Space group P1 (No. 1), 40 atoms in the conventional cell
Cell: a = 7.758 Å, b = 7.780 Å, c = 7.804 Å, α = 89.33 °, β = 89.98 °, γ = 89.99 °
La ×1 at 0.7508 0.7224 0.7351; neighbours 12 O at 2.41–3.41 Å
La ×1 at 0.2502 0.7780 0.7620; neighbours 11 O at 2.41–3.41 Å
La ×1 at 0.7504 0.7347 0.2321; neighbours 12 O at 2.38–3.26 Å
La ×1 at 0.2497 0.7658 0.2693; neighbours 12 O at 2.39–3.28 Å
La ×1 at 0.7498 0.2306 0.2344; neighbours 12 O at 2.39–3.28 Å
La ×1 at 0.2493 0.2694 0.2684; neighbours 12 O at 2.39–3.28 Å
Sm ×1 at 0.7501 0.2316 0.7170; neighbours 10 O at 2.34–3.22 Å
Sm ×1 at 0.2496 0.2679 0.7814; neighbours 10 O at 2.33–3.21 Å
Cr ×1 at 0.9998 0.0007 0.5008; neighbours 6 O at 1.97–2.00 Å
Cr ×1 at 0.5003 0.0006 0.5007; neighbours 6 O at 1.96–1.99 Å
Cr ×1 at 0.0004 0.4960 0.5029; neighbours 6 O at 1.97–2.01 Å
Fe ×1 at 0.9989 0.0037 0.9970; neighbours 6 O at 1.99–2.03 Å
Fe ×1 at 0.5011 0.0037 0.9969; neighbours 6 O at 1.99–2.03 Å
Fe ×1 at 0.0002 0.4993 0.9992; neighbours 6 O at 1.98–2.04 Å
Fe ×1 at 0.4998 0.4994 0.9992; neighbours 6 O at 1.98–2.02 Å
Fe ×1 at 0.4985 0.4963 0.5031; neighbours 6 O at 1.99–2.01 Å
O ×1 at 0.9623 0.7519 0.9634; neighbours 2 Fe at 2.00 Å, 4 La at 2.44–3.27 Å
O ×1 at 0.5381 0.7521 0.9622; neighbours 2 Fe at 2.00 Å, 4 La at 2.43–3.28 Å
O ×1 at 0.0354 0.7483 0.5386; neighbours 2 Cr at 2.00 Å, 4 La at 2.42–3.26 Å
O ×1 at 0.4657 0.7502 0.5387; neighbours 1 Cr at 1.99 Å, 1 Fe at 2.01 Å, 4 La at 2.43–3.26 Å
O ×1 at 0.0451 0.2515 0.0350; neighbours 2 Fe at 1.98 Å, 2 La at 2.42–2.77 Å, 1 Sm at 2.54 Å
O ×1 at 0.4547 0.2512 0.0361; neighbours 2 Fe at 1.98 Å, 2 La at 2.42–2.77 Å, 1 Sm at 2.55 Å
O ×1 at 0.9578 0.2483 0.4636; neighbours 2 Cr at 1.97 Å, 2 La at 2.41–2.73 Å, 1 Sm at 2.55 Å
O ×1 at 0.5416 0.2465 0.4629; neighbours 1 Cr at 1.96 Å, 1 Fe at 2.00 Å, 2 La at 2.41–2.73 Å, 1 Sm at 2.56 Å
O ×1 at 0.0448 0.0457 0.7457; neighbours 1 Cr at 1.98 Å, 1 Fe at 2.02 Å, 2 Sm at 2.37–2.71 Å, 2 La at 2.62–3.40 Å
O ×1 at 0.4551 0.0468 0.7458; neighbours 1 Cr at 1.98 Å, 1 Fe at 2.02 Å, 2 Sm at 2.36–2.71 Å, 2 La at 2.63–3.41 Å
O ×1 at 0.9584 0.9663 0.2517; neighbours 1 Cr at 1.99 Å, 1 Fe at 2.03 Å, 4 La at 2.43–3.27 Å
O ×1 at 0.5417 0.9651 0.2514; neighbours 1 Cr at 1.99 Å, 1 Fe at 2.03 Å, 4 La at 2.42–3.28 Å
O ×1 at 0.9537 0.4538 0.7487; neighbours 1 Cr at 1.98 Å, 1 Fe at 2.02 Å, 2 Sm at 2.36–2.72 Å, 1 La at 2.62 Å
O ×1 at 0.5457 0.4536 0.7507; neighbours 2 Fe at 1.99–2.01 Å, 2 Sm at 2.36–2.72 Å, 2 La at 2.63–3.41 Å
O ×1 at 0.0428 0.5336 0.2542; neighbours 1 Cr at 1.99 Å, 1 Fe at 2.04 Å, 4 La at 2.42–3.28 Å
O ×1 at 0.4580 0.5341 0.2523; neighbours 2 Fe at 2.00–2.02 Å, 4 La at 2.43–3.28 Å
O ×1 at 0.7501 0.0550 0.9610; neighbours 2 Fe at 1.99 Å, 1 Sm at 2.34 Å, 3 La at 2.55–3.25 Å
O ×1 at 0.2499 0.9577 0.0281; neighbours 2 Fe at 1.99 Å, 3 La at 2.39–3.08 Å, 1 Sm at 3.07 Å
O ×1 at 0.7503 0.9740 0.5513; neighbours 2 Cr at 1.99 Å, 1 Sm at 2.40 Å, 3 La at 2.41–3.16 Å
O ×1 at 0.2498 0.0223 0.4532; neighbours 2 Cr at 1.98 Å, 3 La at 2.39–3.05 Å, 1 Sm at 3.21 Å
O ×1 at 0.7504 0.4760 0.0475; neighbours 2 Fe at 1.98 Å, 3 La at 2.39–3.08 Å, 1 Sm at 3.22 Å
O ×1 at 0.2497 0.5289 0.9476; neighbours 2 Fe at 1.99 Å, 3 La at 2.41–3.20 Å, 1 Sm at 2.42 Å
O ×1 at 0.7522 0.5388 0.4691; neighbours 1 Cr at 1.97 Å, 1 Fe at 2.01 Å, 3 La at 2.38–3.03 Å, 1 Sm at 3.06 Å
O ×1 at 0.2479 0.4482 0.5416; neighbours 1 Cr at 1.98 Å, 1 Fe at 2.00 Å, 1 Sm at 2.33 Å, 3 La at 2.56–3.24 Å
Volume 471.1 Å³ per formula unit, formation energy -2725 kcal/mol

### La7SmCrFe7O20
Space group P1 (No. 1), 144 atoms in the conventional cell
Cell: a = 11.131 Å, b = 11.170 Å, c = 17.212 Å, α = 108.83 °, β = 106.64 °, γ = 90.06 °
La: neighbours 9 O at 2.31–3.37 Å
Sm: neighbours 8 to 9 O at 2.24–3.27 Å
Cr: neighbours 6 O at 1.94–2.08 Å
Fe: neighbours 4 to 6 O at 1.85–2.29 Å
O: neighbours 0 to 2 Fe at 1.85–2.29 Å, 1 to 4 La at 2.31–3.37 Å, 0 to 2 Cr at 1.94–2.08 Å, 0 to 2 Sm at 2.24–3.27 Å
Volume 482.6 Å³ per formula unit, formation energy -2226 kcal/mol

### La6Sm2Cr5Fe3O20
Space group P1 (No. 1), 144 atoms in the conventional cell
Cell: a = 10.845 Å, b = 10.942 Å, c = 16.946 Å, α = 107.26 °, β = 108.59 °, γ = 90.03 °
La: neighbours 9 to 10 O at 2.34–3.40 Å
Sm: neighbours 9 O at 2.30–3.20 Å
Cr: neighbours 4 to 6 O at 1.93–2.08 Å
Fe: neighbours 4 O at 1.88–2.18 Å
O: neighbours 0 to 2 Cr at 1.93–2.08 Å, 0 to 4 La at 2.34–3.40 Å, 0 to 3 Sm at 2.30–3.20 Å, 0 to 2 Fe at 1.88–2.18 Å
Volume 452.6 Å³ per formula unit, formation energy -2333 kcal/mol

### La7SmCr2Fe6O20
Space group P1 (No. 1), 144 atoms in the conventional cell
Cell: a = 10.942 Å, b = 11.425 Å, c = 17.639 Å, α = 71.13 °, β = 72.42 °, γ = 89.96 °
La: neighbours 8 to 9 O at 2.33–3.41 Å
Sm: neighbours 7 to 8 O at 2.27–3.23 Å
Cr: neighbours 6 O at 1.95–2.41 Å
Fe: neighbours 4 to 6 O at 1.89–2.25 Å
O: neighbours 0 to 2 Fe at 1.89–2.25 Å, 1 to 4 La at 2.33–3.41 Å, 0 to 2 Cr at 1.95–2.41 Å, 0 to 2 Sm at 2.27–3.23 Å
Volume 494.4 Å³ per formula unit, formation energy -2229 kcal/mol